Coordination of Lu by Se alone, 50 crystal sites (calculated)

neighbours: 6, 7, 8, 9
share: 92%, 4%, 2%, 2%

* * *

Polymorphs of LuSeO3F (±4 kJ/mol)

a) P2_1/m, 94.2 Å³ per formula unit, energy above the lowest 3.6 kJ/mol
   Lu: 2 F at 2.14–2.15 Å, 5 O at 2.23–2.34 Å
   Se: 3 O at 1.66–1.71 Å
   O: 1 Se at 1.66 Å, 1 Lu at 2.23 Å
   O: 1 Se at 1.71 Å, 2 Lu at 2.24–2.34 Å
   F: 2 Lu at 2.14–2.15 Å

b) P-1, 91.4 Å³ per formula unit, energy above the lowest 2.5 kJ/mol
   Lu: 2 F at 2.14 Å, 5 O at 2.22–2.36 Å
   Se: 3 O at 1.66–1.72 Å
   O: 1 Se at 1.71 Å, 2 Lu at 2.22–2.36 Å
   O: 1 Se at 1.66 Å, 1 Lu at 2.23 Å
   O: 1 Se at 1.72 Å, 2 Lu at 2.26–2.32 Å
   F: 2 Lu at 2.14 Å

c) P2_1/c, 76.3 Å³ per formula unit, energy above the lowest 0.0 kJ/mol
   Lu: 2 F at 2.15 Å, 6 O at 2.23–2.58 Å
   Se: 3 O at 1.67–1.74 Å
   O: 1 Se at 1.67 Å, 1 Lu at 2.23 Å
   O: 1 Se at 1.74 Å, 3 Lu at 2.37–2.58 Å
   O: 1 Se at 1.71 Å, 2 Lu at 2.31–2.35 Å
   F: 2 Lu at 2.15 Å

* * *

Crystal structure (±0.7 kcal/mol per atom)

MgLu2Se4
Space group Pca2_1 (No. 29), 56 atoms in the conventional cell
Cell: a = 12.950 Å, b = 7.684 Å, c = 13.132 Å
Lu ×4 at 0.1058 0.3784 0.6860; neighbours 6 Se at 2.74–2.80 Å
Lu ×4 at 0.1304 0.8782 0.3265; neighbours 6 Se at 2.73–2.83 Å
Lu ×4 at 0.1320 0.1246 0.9878; neighbours 7 Se at 2.78–3.01 Å
Lu ×4 at 0.1329 0.6249 0.9885; neighbours 7 Se at 2.78–3.02 Å
Mg ×4 at 0.1062 0.8729 0.6887; neighbours 6 Se at 2.64–2.79 Å
Mg ×4 at 0.1294 0.3724 0.3219; neighbours 6 Se at 2.66–2.75 Å
Se ×4 at 0.0110 0.3767 0.8773; neighbours 1 Mg at 2.75 Å, 4 Lu at 2.76–2.88 Å
Se ×4 at 0.0376 0.8757 0.1313; neighbours 1 Mg at 2.79 Å, 4 Lu at 2.79–2.96 Å
Se ×4 at 0.0164 0.8727 0.8710; neighbours 2 Mg at 2.66–2.74 Å, 3 Lu at 2.76–2.89 Å
Se ×4 at 0.0423 0.3728 0.1355; neighbours 2 Mg at 2.70–2.78 Å, 3 Lu at 2.79–2.98 Å
Se ×4 at 0.2135 0.3743 0.5067; neighbours 1 Mg at 2.66 Å, 3 Lu at 2.74–2.78 Å
Se ×4 at 0.2140 0.8754 0.5182; neighbours 1 Mg at 2.64 Å, 3 Lu at 2.74–2.79 Å
Se ×4 at 0.2288 0.6242 0.7791; neighbours 2 Mg at 2.73–2.75 Å, 3 Lu at 2.74–3.02 Å
Se ×4 at 0.2273 0.1265 0.7786; neighbours 2 Mg at 2.71–2.77 Å, 3 Lu at 2.73–3.01 Å
Volume 163.3 Å³ per formula unit, formation energy -311 kcal/mol

* * *

Lowest-energy products of mixtures of solids, 0 K

Lu2Se3 + NiSe: no products of lower energy found

BiI3 + Tb = Bi + TbI3
Formation energies (kJ/mol): BiI3 -153.2; Tb 0.0; Bi 0.0; TbI3 -579.6.
ΔE = 1×(0.0) + 1×(-579.6) − 1×(-153.2) − 1×(0.0) ≈ -426 ± 10 kJ/mol

2 HgO + W = 2 Hg + WO2
Formation energies (kJ/mol): HgO -89.7; W 0.0; Hg 0.0; WO2 -593.3.
ΔE = 2×(0.0) + 1×(-593.3) − 2×(-89.7) − 1×(0.0) ≈ -414 ± 10 kJ/mol

Ho2O3 + Mo: no products of lower energy found

* * *

Polymorphs of Lu2Se3 (±7 meV/atom)

A) I-42d, 114.6 Å³ per formula unit, energy above the lowest 86 meV/atom; a = 8.483 Å, c = 25.479 Å
   Lu (0.635, 0.738, 0.788): 8 Se at 2.76–3.26 Å
   Lu (0.000, 0.000, 0.835): 8 Se at 2.79–3.11 Å
   Lu (0.750, 0.387, 0.875): 8 Se at 2.80–3.22 Å
   Se (0.933, 0.684, 0.857): 5 Lu at 2.78–3.10 Å
   Se (0.683, 0.060, 0.815): 6 Lu at 2.79–3.26 Å
   Se (0.421, 0.181, 0.018): 5 Lu at 2.76–3.11 Å
B) Fddd, 132.6 Å³ per formula unit, energy above the lowest 0 meV/atom; a = 7.969 Å, b = 11.192 Å, c = 23.789 Å; origin choice 2
   Lu (0.125, 0.625, 0.709): 6 Se at 2.78–2.80 Å
   Lu (0.125, 0.625, 0.373): 6 Se at 2.78–2.80 Å
   Se (0.379, 0.125, 0.625): 4 Lu at 2.79 Å
   Se (0.869, 0.623, 0.293): 4 Lu at 2.78–2.80 Å

* * *

Polymorphs of Lu3Si (±0.6 kcal/mol)

a) Pm-3m, 91.4 Å³ per formula unit, relative energy 0.0 kcal/mol; a = 4.505 Å
   Lu (0.500, 0.000, 0.000): 4 Si at 3.19 Å, 14 Lu at 3.19–4.50 Å
   Si (0.500, 0.500, 0.500): 12 Lu at 3.19 Å
b) I4/mmm, 94.2 Å³ per formula unit, relative energy 0.0 kcal/mol; a = 4.342 Å, c = 9.996 Å
   Lu (0.000, 0.500, 0.250): 12 Lu at 3.07–4.34 Å, 4 Si at 3.31 Å
   Lu (0.000, 0.000, 0.500): 4 Si at 3.07 Å, 12 Lu at 3.31–4.34 Å
   Si (0.000, 0.000, 0.000): 12 Lu at 3.07–3.31 Å